Li4Mn3Ti2O10 polymorphs (computed, machine-learned potential, ±7 meV/atom)

A) P-1, 187.9 Å³ per formula unit, energy above the lowest 0 meV/atom; a = 5.108 Å, b = 5.187 Å, c = 7.832 Å, α = 72.2 °, β = 73.6 °, γ = 78.2 °
   Li: 5 O at 1.94–2.41 Å
   Ti: 6 O at 1.84–2.18 Å, 1 Ti at 2.85 Å
   Mn: 6 O at 1.89–2.61 Å
   O: 0 to 3 Mn at 1.89–2.61 Å, 1 to 2 Ti at 1.84–2.18 Å, 1 to 3 Li at 1.94–2.41 Å
B) P-1, 185.7 Å³ per formula unit, energy above the lowest 1 meV/atom; a = 6.526 Å, b = 7.869 Å, c = 7.973 Å, α = 81.8 °, β = 66.5 °, γ = 89.0 °
   Li: 5 to 6 O at 1.98–2.41 Å
   Ti: 6 O at 1.81–2.14 Å, 1 Ti at 2.83–2.89 Å
   Mn: 6 O at 1.88–2.42 Å
   O: 0 to 3 Mn at 1.88–2.42 Å, 1 to 2 Ti at 1.81–2.14 Å, 0 to 4 Li at 1.98–2.41 Å

* * *

Mn2TiO6 polymorphs (±6 kJ/mol)

a) C2/m, 96.7 Å³ per formula unit, relative energy 0.0 kJ/mol
   Ti: 6 O at 1.94–1.97 Å
   Mn: 6 O at 1.90–1.91 Å
   O: 2 Mn at 1.91 Å, 1 Ti at 1.97 Å
   O: 3 Mn at 1.90–1.91 Å
   O: 1 Mn at 1.91 Å, 2 Ti at 1.94 Å

b) Cmce, 98.8 Å³ per formula unit, relative energy 7.4 kJ/mol
   Ti: 6 O at 1.96 Å, 6 Mn at 2.89 Å
   Mn: 6 O at 1.90 Å, 3 Ti at 2.89 Å
   O: 2 Mn at 1.90 Å, 1 Ti at 1.96 Å
   O: 2 Mn at 1.91 Å, 1 Ti at 1.96 Å

* * *

MnTiO3 polymorphs (±7 meV/atom)

a) R-3, 53.8 Å³ per formula unit, energy above the lowest 0 meV/atom; a = 5.123 Å, c = 14.207 Å
   Ti (0.667, 0.333, 0.186): 6 O at 1.87–2.08 Å
   Mn (0.333, 0.667, 0.307): 6 O at 2.10–2.26 Å
   O (0.955, 0.652, 0.089): 2 Ti at 1.87–2.08 Å, 2 Mn at 2.10–2.26 Å
b) Pnma, 50.9 Å³ per formula unit, energy above the lowest 48 meV/atom; a = 5.324 Å, b = 7.456 Å, c = 5.130 Å
   Ti (0.000, 0.000, 0.000): 6 O at 1.95–1.97 Å
   Mn (0.554, 0.750, 0.013): 8 O at 2.11–2.64 Å
   O (0.544, 0.250, 0.386): 2 Ti at 1.97 Å, 2 Mn at 2.11–2.24 Å
   O (0.805, 0.560, 0.310): 2 Ti at 1.95 Å, 3 Mn at 2.14–2.64 Å
c) R3c, 53.0 Å³ per formula unit, energy above the lowest 31 meV/atom; a = 5.181 Å, c = 13.687 Å
   Ti (0.000, 0.000, 0.500): 6 O at 1.85–2.12 Å
   Mn (0.667, 0.333, 0.556): 6 O at 2.11–2.26 Å
   O (0.942, 0.658, 0.437): 2 Ti at 1.85–2.12 Å, 2 Mn at 2.11–2.26 Å

* * *

MgMnTiO4 polymorphs (±1.1 kcal/mol)

A) Cm, 88.4 Å³ per formula unit, relative energy 0.0 kcal/mol; a = 10.877 Å, b = 3.428 Å, c = 5.011 Å, β = 108.9 °
   Mg (0.618, 0.000, 0.373): 6 O at 2.02–2.30 Å
   Ti (0.761, 0.500, 0.885): 5 O at 1.76–1.97 Å
   Mn (0.985, 0.000, 0.841): 5 O at 1.99–2.32 Å
   O (0.592, 0.500, 0.585): 1 Ti at 1.96 Å, 1 Mn at 1.99 Å, 2 Mg at 2.08 Å
   O (0.694, 0.500, 0.163): 1 Ti at 1.76 Å, 2 Mg at 2.30 Å, 1 Mn at 2.32 Å
   O (0.952, 0.500, 0.041): 1 Ti at 1.97 Å, 1 Mg at 2.02 Å, 2 Mn at 2.08 Å
   O (0.780, 0.000, 0.730): 2 Ti at 1.92 Å, 1 Mg at 2.07 Å, 1 Mn at 2.12 Å
B) Imm2, 77.7 Å³ per formula unit, relative energy 21.5 kcal/mol; a = 3.891 Å, b = 4.176 Å, c = 9.565 Å
   Mg (0.500, 0.000, 0.672): 5 O at 2.01–2.18 Å
   Ti (0.000, 0.500, 0.756): 6 O at 1.83–2.09 Å
   Mn (0.000, 0.000, 0.979): 6 O at 2.09–2.47 Å
   O (0.000, 0.500, 0.962): 1 Ti at 1.97 Å, 1 Mg at 2.01 Å, 2 Mn at 2.09 Å
   O (0.000, 0.000, 0.757): 2 Ti at 2.09 Å, 2 Mg at 2.11 Å, 1 Mn at 2.13 Å
   O (0.000, 0.500, 0.565): 1 Ti at 1.83 Å, 2 Mn at 2.11 Å
   O (0.500, 0.500, 0.738): 2 Ti at 1.95 Å, 2 Mg at 2.18 Å, 1 Mn at 2.47 Å
C) C2, 76.5 Å³ per formula unit, relative energy 1.4 kcal/mol; a = 5.853 Å, b = 5.862 Å, c = 5.320 Å, β = 123.1 °
   Mg (0.500, 0.013, 0.000): 6 O at 2.07–2.14 Å
   Ti (0.500, 0.219, 0.500): 6 O at 1.82–2.34 Å
   Mn (0.000, 0.013, 0.000): 6 O at 2.08–2.32 Å
   O (0.283, 0.267, 0.069): 1 Ti at 1.94 Å, 2 Mg at 2.07–2.12 Å, 2 Mn at 2.08–2.11 Å
   O (0.270, 0.021, 0.519): 2 Ti at 1.82–2.34 Å, 1 Mg at 2.14 Å, 1 Mn at 2.32 Å

* * *

MnTiP2O8 polymorphs (±1.9 kcal/mol)

a) P2_1/m, 142.8 Å³ per formula unit, relative energy 6.0 kcal/mol
   Ti: 6 O at 1.88–2.03 Å
   Mn: 6 O at 2.04–2.31 Å
   P: 4 O at 1.48–1.56 Å
   O: 1 P at 1.48–1.56 Å, 0 to 1 Ti at 1.88–2.03 Å, 0 to 1 Mn at 2.04–2.31 Å

b) R3, 147.1 Å³ per formula unit, relative energy 0.0 kcal/mol
   Ti: 6 O at 1.84–2.08 Å
   Mn: 6 O at 2.03–2.27 Å
   P: 4 O at 1.48–1.56 Å
   O: 1 P at 1.48–1.56 Å, 0 to 1 Ti at 1.84–2.08 Å, 0 to 2 Mn at 2.03–2.27 Å

* * *

Mn2ATi3P6O24 (R3), A = Cr, Fe, Co and Ni (±0.03 eV/atom)

compound,a (Å),c (Å),volume per formula unit (Å³),A–O distance (Å),energy of formation (eV/atom)
Mn2CrTi3P6O24,8.534,20.809,437.4,1.93,-2.707
Mn2FeTi3P6O24,8.556,20.780,439.1,2.00,-2.666
Mn2CoTi3P6O24,8.534,20.820,437.7,1.99,-2.654
Mn2NiTi3P6O24,8.519,20.800,435.8,1.97,-2.651